Relaxed crystal structure (computed, machine-learned potential, ±0.7 kcal/mol per atom)

### Ga2Fe2Bi2O9
Space group Pbam (No. 55), 30 atoms in the conventional cell
Cell: a = 8.007 Å, b = 8.343 Å, c = 5.925 Å
Ga ×4 at 0.6475 0.8381 0.5000
Fe ×4 at 0.5000 0.5000 0.7406
Bi ×4 at 0.6790 0.1761 0.0000
O ×8 at 0.6295 0.7096 0.2431
O ×4 at 0.3492 0.5672 0.0000
O ×2 at 0.0000 0.5000 0.5000
O ×4 at 0.3658 0.5949 0.5000
Volume 197.9 Å³ per formula unit, formation energy -598 kcal/mol